Relaxed crystal structures (calculated, machine-learned potential, ±0.03 eV per atom)

### Li47Ni8O32
Space group P1 (No. 1), 87 atoms in the conventional cell
Cell: a = 8.968 Å, b = 9.247 Å, c = 9.257 Å, α = 89.70 °, β = 89.86 °, γ = 89.96 °
Li: neighbours 4 O at 1.87–2.19 Å
Ni: neighbours 4 O at 1.82–2.02 Å
O: neighbours 5 to 6 Li at 1.87–2.19 Å, 1 Ni at 1.82–2.02 Å
Volume 767.7 Å³ per formula unit, formation energy -161.83 eV per formula unit

### HgPO4
Space group P-1 (No. 2), 24 atoms in the conventional cell
Cell: a = 6.335 Å, b = 7.175 Å, c = 7.234 Å, α = 81.66 °, β = 79.45 °, γ = 85.27 °
Hg ×2; neighbours 7 O at 2.11–2.75 Å
Hg ×2; neighbours 5 O at 2.07–2.71 Å
P ×2; neighbours 4 O at 1.53 Å
P ×2; neighbours 4 O at 1.51–1.55 Å
O ×2; neighbours 1 P at 1.54 Å, 2 Hg at 2.16–2.71 Å
O ×2; neighbours 1 P at 1.53 Å, 2 Hg at 2.11–2.75 Å
O ×2; neighbours 1 P at 1.54 Å, 1 Hg at 2.52 Å
O ×2; neighbours 1 P at 1.53 Å, 1 Hg at 2.51 Å
O ×2; neighbours 1 P at 1.53 Å, 2 Hg at 2.07–2.58 Å
O ×2; neighbours 1 P at 1.54 Å, 2 Hg at 2.07–2.75 Å
O ×2; neighbours 1 P at 1.55 Å, 1 Hg at 2.56 Å
O ×2; neighbours 1 P at 1.51 Å, 1 Hg at 2.39 Å
Volume 79.8 Å³ per formula unit, formation energy -8.31 eV per formula unit


Relaxed crystal structures (±5 kJ/mol per atom)

### Na3Pb2P6O18
Space group P-1 (No. 2), 29 atoms in the conventional cell
Cell: a = 6.937 Å, b = 7.249 Å, c = 8.423 Å, α = 89.46 °, β = 73.03 °, γ = 81.38 °
Na ×2 at 0.8295 0.7132 0.5771; neighbours 5 O at 2.24–2.70 Å
Na ×1 at 0.5000 0.0000 0.0000; neighbours 8 O at 2.38–2.90 Å
P ×2 at 0.9236 1.0000 0.8057; neighbours 4 O at 1.48–1.63 Å
P ×2 at 0.3241 0.7439 0.3374; neighbours 4 O at 1.49–1.61 Å
P ×2 at 0.6645 0.2138 0.3190; neighbours 4 O at 1.47–1.60 Å
Pb ×2 at 0.7581 0.5020 0.9994; neighbours 4 O at 2.38–2.69 Å
O ×2 at 0.1589 0.9294 0.3504; neighbours 2 P at 1.61–1.63 Å, 1 Na at 2.69 Å
O ×2 at 0.5020 0.8295 0.7427; neighbours 1 P at 1.47 Å, 2 Na at 2.33–2.50 Å
O ×2 at 0.8757 0.1566 0.9293; neighbours 1 P at 1.48 Å, 1 Pb at 2.53 Å, 1 Na at 2.90 Å
O ×2 at 0.4922 0.7438 0.1802; neighbours 1 P at 1.49 Å, 1 Na at 2.38 Å, 1 Pb at 2.50 Å
O ×2 at 0.7950 0.4138 0.6263; neighbours 1 P at 1.49 Å, 2 Na at 2.24–2.70 Å
O ×2 at 0.4180 0.7835 0.4822; neighbours 2 P at 1.59 Å
O ×2 at 0.2462 0.6128 0.7341; neighbours 1 P at 1.49 Å, 1 Pb at 2.38 Å
O ×2 at 0.8422 0.8236 0.8539; neighbours 1 P at 1.48 Å, 2 Na at 2.49 Å, 1 Pb at 2.69 Å
O ×2 at 0.1606 0.9650 0.7109; neighbours 2 P at 1.59–1.60 Å
Volume 400.3 Å³ per formula unit, formation energy -6360 kJ/mol

### Rb4MgSe4O14
Space group P1 (No. 1), 23 atoms in the conventional cell
Cell: a = 7.572 Å, b = 7.615 Å, c = 8.081 Å, α = 62.33 °, β = 83.34 °, γ = 86.67 °
Rb ×1 at 0.2941 0.3629 0.7581; neighbours 8 O at 2.84–3.38 Å
Rb ×1 at 0.1109 0.2036 0.3292; neighbours 9 O at 2.80–3.75 Å
Rb ×1 at 0.5759 0.4979 0.2772; neighbours 7 O at 2.74–3.12 Å
Rb ×1 at 0.0328 0.8072 0.8205; neighbours 9 O at 2.76–3.58 Å
Mg ×1 at 0.6866 0.7461 0.5492; neighbours 5 O at 1.99–2.12 Å
Se ×1 at 0.4898 0.9115 0.7506; neighbours 3 O at 1.67–1.71 Å
Se ×1 at 0.0616 0.7239 0.2879; neighbours 4 O at 1.63–1.67 Å
Se ×1 at 0.6255 0.1053 0.1639; neighbours 4 O at 1.59–1.79 Å
Se ×1 at 0.8345 0.3171 0.7708; neighbours 4 O at 1.60–1.77 Å
O ×1 at 0.7094 0.9148 0.6731; neighbours 1 Se at 1.70 Å, 1 Mg at 1.99 Å, 1 Rb at 2.76 Å
O ×1 at 0.9356 0.6108 0.2152; neighbours 1 Se at 1.64 Å, 3 Rb at 2.82–3.06 Å
O ×1 at 0.4510 0.2417 0.1042; neighbours 1 Se at 1.61 Å, 3 Rb at 2.89–3.12 Å
O ×1 at 0.9150 0.4315 0.8691; neighbours 1 Se at 1.61 Å, 3 Rb at 2.88–3.75 Å
O ×1 at 0.4345 0.7294 0.6993; neighbours 1 Se at 1.71 Å, 1 Mg at 2.12 Å, 2 Rb at 2.85–3.19 Å
O ×1 at 0.2327 0.5821 0.3700; neighbours 1 Se at 1.63 Å, 3 Rb at 2.74–3.24 Å
O ×1 at 0.7677 0.1867 0.2421; neighbours 1 Se at 1.59 Å, 2 Rb at 2.80–2.82 Å
O ×1 at 0.6757 0.4440 0.6440; neighbours 1 Se at 1.63 Å, 1 Mg at 2.06 Å, 2 Rb at 2.94–2.98 Å
O ×1 at 0.4017 0.1161 0.5882; neighbours 1 Se at 1.67 Å, 4 Rb at 2.84–3.51 Å
O ×1 at 0.9491 0.7540 0.4629; neighbours 1 Se at 1.67 Å, 1 Mg at 2.02 Å, 2 Rb at 3.23–3.34 Å
O ×1 at 0.5900 0.8696 0.2912; neighbours 1 Se at 1.62 Å, 1 Mg at 2.05 Å, 1 Rb at 2.89 Å
O ×1 at 0.9761 0.2226 0.6723; neighbours 1 Se at 1.60 Å, 3 Rb at 2.84–2.97 Å
O ×1 at 0.1189 0.9415 0.1173; neighbours 1 Se at 1.63 Å, 3 Rb at 3.15–3.38 Å
O ×1 at 0.7227 0.1045 0.9519; neighbours 2 Se at 1.77 Å, 1 Rb at 3.58 Å
Volume 409.9 Å³ per formula unit, formation energy -3289 kJ/mol

### KMg14Mn
Space group Amm2 (No. 38), 32 atoms in the conventional cell
Cell: a = 10.428 Å, b = 6.497 Å, c = 11.276 Å
K ×2 at 0.5000 0.0000 0.6741; neighbours 10 Mg at 3.24–3.32 Å, 2 Mn at 3.25 Å
Mg ×2 at 0.0000 0.5000 0.6668; neighbours 12 Mg at 3.14–3.29 Å
Mg ×2 at 0.0000 0.0000 0.6646; neighbours 12 Mg at 3.14–3.28 Å
Mg ×4 at 0.5000 0.7454 0.4243; neighbours 2 Mn at 3.09–3.42 Å, 8 Mg at 3.16–3.33 Å, 2 K at 3.24–3.27 Å
Mg ×4 at 0.0000 0.7554 0.4151; neighbours 12 Mg at 3.10–3.32 Å
Mg ×8 at 0.2435 0.7427 0.5810; neighbours 10 Mg at 3.14–3.34 Å, 1 Mn at 3.23 Å, 1 K at 3.32 Å
Mg ×4 at 0.2629 0.0000 0.3286; neighbours 1 Mn at 3.12 Å, 11 Mg at 3.16–3.32 Å
Mg ×4 at 0.2363 0.5000 0.3368; neighbours 11 Mg at 3.10–3.33 Å, 1 K at 3.31 Å
Mn ×2 at 0.5000 0.5000 0.6593; neighbours 10 Mg at 3.09–3.42 Å, 2 K at 3.25 Å
Volume 382.0 Å³ per formula unit, formation energy 211 kJ/mol

### YbSb
Space group Fm-3m (No. 225), 8 atoms in the conventional cell
Cell: a = 6.085 Å
Yb ×4 at 0.0000 0.5000 0.5000; neighbours 6 Sb at 3.04 Å, 12 Yb at 4.30 Å
Sb ×4 at 0.5000 0.0000 0.0000; neighbours 6 Yb at 3.04 Å
Volume 56.3 Å³ per formula unit, formation energy -190 kJ/mol
Same arrangement of atoms: NpAs, NpP, LuP, PuTe